# Solid-state reactions, energies at 0 K (calculated, machine-learned potential)

2 Ag3N + 3 BeBr2 ⟶ 6 AgBr + Be3N2   -177 ± 13 kcal/mol
3 MgCl2 + 2 GaBr3 ⟶ 3 MgBr2 + 2 GaCl3   23 ± 3 kcal/mol
Li2Te + MgI2 ⟶ 2 LiI + MgTe   -9 ± 4 kcal/mol
3 SrO + 2 LuF3 ⟶ 3 SrF2 + Lu2O3   -112 ± 5 kcal/mol
MgSe + BaS ⟶ MgS + BaSe   -8 ± 3 kcal/mol
3 LiI + AlF3 ⟶ 3 LiF + AlI3   40 ± 1.7 kcal/mol
3 ZnBr2 + Gd2S3 ⟶ 3 ZnS + 2 GdBr3   -26 ± 7 kcal/mol
ScCl3 + GdN ⟶ ScN + GdCl3   -33 ± 5 kcal/mol

* * *

# Coordination of Ag by N alone, 110 crystal sites

neighbours  share
1           5%
2           55%
3           24%
4           13%
other       3%

* * *

# AgNO3 polymorphs (±3 kJ/mol)

A) R3m, 60.4 Å³ per formula unit, energy above the lowest 6.7 kJ/mol; a = 5.068 Å, c = 8.151 Å
   Ag (0.333, 0.667, 0.658): 9 O at 2.62–2.66 Å
   N (0.333, 0.667, 0.242): 3 O at 1.25 Å
   O (0.619, 0.809, 0.245): 1 N at 1.25 Å, 3 Ag at 2.62–2.66 Å
B) R3c, 61.7 Å³ per formula unit, energy above the lowest 0.0 kJ/mol; a = 5.148 Å, c = 16.144 Å
   Ag (0.667, 0.333, 0.328): 6 O at 2.40–2.62 Å
   N (0.667, 0.333, 0.112): 3 O at 1.25 Å
   O (0.073, 0.271, 0.280): 1 N at 1.25 Å, 2 Ag at 2.40–2.62 Å
C) Pbca, 62.6 Å³ per formula unit, energy above the lowest 0.1 kJ/mol; a = 6.874 Å, b = 7.215 Å, c = 10.104 Å
   Ag (0.374, 0.481, 0.374): 6 O at 2.44–2.63 Å
   N (0.625, 0.867, 0.406): 3 O at 1.25 Å
   O (0.744, 0.985, 0.365): 1 N at 1.25 Å, 2 Ag at 2.55–2.63 Å
   O (0.492, 0.206, 0.674): 1 N at 1.25 Å, 2 Ag at 2.48–2.57 Å
   O (0.880, 0.174, 0.026): 1 N at 1.25 Å, 2 Ag at 2.44 Å

* * *

# NaAg3 polymorphs (±7 meV/atom)

a) I4/mmm, 71.6 Å³ per formula unit, energy above the lowest 0 meV/atom
   Na: 12 Ag at 2.91–2.95 Å, 4 Na at 4.12 Å
   Ag: 8 Ag at 2.91–2.95 Å, 4 Na at 2.95 Å
   Ag: 4 Na at 2.91 Å, 8 Ag at 2.95 Å

b) Pm-3m, 71.4 Å³ per formula unit, energy above the lowest 12 meV/atom
   Na: 12 Ag at 2.93 Å, 6 Na at 4.15 Å
   Ag: 4 Na at 2.93 Å, 8 Ag at 2.93 Å

* * *

# Crystal structure (±0.03 eV/atom)

NaAg3O2
Space group Ibam (No. 72), 24 atoms in the conventional cell
Cell: a = 6.129 Å, b = 10.356 Å, c = 5.922 Å
Na ×4 at 0.5000 0.5000 0.7500; neighbours 4 O at 2.27 Å
Ag ×8 at 0.2500 0.7500 0.7500; neighbours 2 O at 2.09 Å
Ag ×4 at 0.0000 0.5000 0.5000; neighbours 2 O at 2.10 Å
O ×8 at 0.7119 0.6100 0.5000; neighbours 3 Ag at 2.09–2.10 Å, 2 Na at 2.27 Å
Volume 94.0 Å³ per formula unit, formation energy -0.556 eV/atom

* * *

# K2AgNbS4 polymorphs (±5 kJ/mol)

a) C2/c, 214.1 Å³ per formula unit, energy above the lowest 0.0 kJ/mol; a = 13.042 Å, b = 5.883 Å, c = 12.923 Å, β = 120.3 °
   K (0.319, 0.124, 0.887): 8 S at 3.29–3.68 Å
   Nb (0.500, 0.123, 0.250): 4 S at 2.28–2.29 Å
   Ag (0.500, 0.623, 0.250): 4 S at 2.53–2.55 Å
   S (0.336, 0.089, 0.631): 1 Nb at 2.28 Å, 1 Ag at 2.55 Å, 4 K at 3.29–3.68 Å
   S (0.454, 0.660, 0.869): 1 Nb at 2.29 Å, 1 Ag at 2.53 Å, 4 K at 3.30–3.68 Å

b) Fddd, 214.1 Å³ per formula unit, energy above the lowest 0.0 kJ/mol; a = 5.881 Å, b = 13.041 Å, c = 22.330 Å; origin choice 2
   K (0.125, 0.625, 0.806): 8 S at 3.30–3.68 Å
   Nb (0.125, 0.625, 0.625): 4 S at 2.29 Å
   Ag (0.625, 0.625, 0.625): 4 S at 2.54 Å
   S (0.589, 0.770, 0.434): 1 Nb at 2.29 Å, 1 Ag at 2.54 Å, 4 K at 3.30–3.68 Å

* * *

# Crystal structure (±0.03 eV/atom)

K2AgNb6P3O24
Space group C2 (No. 5), 72 atoms in the conventional cell
Cell: a = 10.372 Å, b = 13.324 Å, c = 8.432 Å, β = 114.50 °
K ×4 at 0.2491 0.3394 0.3286
Nb ×4 at 0.4091 0.5576 0.6517
Nb ×4 at 0.2436 0.6026 0.9572
Nb ×4 at 0.3053 0.3428 0.8476
Ag ×2 at 0.0000 0.5040 0.5000
P ×4 at 0.1189 0.6149 0.2690
P ×2 at 0.0000 0.2699 0.5000
O ×4 at 0.2376 0.7399 0.0183
O ×4 at 0.9244 0.0765 0.1474
O ×4 at 0.1530 0.7263 0.2911
O ×2 at 0.0000 0.8464 0.0000
O ×4 at 0.3026 0.6232 0.7824
O ×4 at 0.1485 0.5674 0.1236
O ×4 at 0.2058 0.5581 0.4391
O ×4 at 0.9618 0.6000 0.2344
O ×4 at 0.3601 0.4296 0.6847
O ×4 at 0.2412 0.4500 0.9271
O ×4 at 0.1047 0.3398 0.6391
O ×4 at 0.0790 0.2074 0.4180
O ×2 at 0.0000 0.0229 0.5000
Volume 530.2 Å³ per formula unit, formation energy -2.657 eV/atom

* * *

# Crystal structures (±0.05 eV/atom)

### AgMgNbO3
Space group Cm (No. 8), 12 atoms in the conventional cell
Cell: a = 11.064 Å, b = 3.575 Å, c = 3.995 Å, β = 107.19 °
Mg ×2 at 0.8033 0.5000 0.2821; neighbours 5 O at 1.96–2.15 Å
Nb ×2 at 0.4662 0.5000 0.9110; neighbours 5 O at 1.86–2.18 Å, 2 Ag at 2.83 Å
Ag ×2 at 0.6055 0.0000 0.6164; neighbours 2 O at 2.35 Å, 2 Nb at 2.83 Å
O ×2 at 0.8845 0.0000 0.3455; neighbours 2 Mg at 1.98 Å, 2 Nb at 2.17 Å
O ×2 at 0.8672 0.5000 0.8449; neighbours 2 Mg at 2.07–2.15 Å, 2 Nb at 2.07 Å
O ×2 at 0.6232 0.5000 0.2502; neighbours 1 Nb at 1.86 Å, 1 Mg at 1.96 Å, 2 Ag at 2.35 Å
Volume 75.5 Å³ per formula unit, formation energy -1.971 eV/atom

### Ca
Space group Im-3m (No. 229), 2 atoms in the conventional cell
Cell: a = 4.411 Å
Ca ×2 at 0.0000 0.0000 0.0000; neighbours 8 Ca at 3.82 Å
Volume 42.9 Å³ per formula unit, formation energy 0.018 eV/atom
Same arrangement of atoms: Pb, Bi, Be, Li

### Na2ZrN2
Space group P-3m1 (No. 164), 5 atoms in the conventional cell
Cell: a = 3.337 Å, c = 8.896 Å
Na ×2 at 0.6667 0.3333 0.2857; neighbours 3 N at 2.38 Å
Zr ×1 at 0.0000 0.0000 0.0000; neighbours 6 N at 2.24 Å
N ×2 at 0.6667 0.3333 0.8707; neighbours 3 Zr at 2.24 Å, 3 Na at 2.38 Å
Volume 85.8 Å³ per formula unit, formation energy -0.749 eV/atom
Same arrangement of atoms: Na2TiN2

### NiP4O12
Space group Pbcn (No. 60), 68 atoms in the conventional cell
Cell: a = 12.353 Å, b = 8.205 Å, c = 8.362 Å
Ni ×4 at 0.5000 0.8627 0.7500; neighbours 6 O at 1.84–1.87 Å
P ×8 at 0.6434 0.3123 0.9979; neighbours 4 O at 1.45–1.62 Å
P ×8 at 0.3496 0.9576 0.4866; neighbours 4 O at 1.50–1.56 Å
O ×8 at 0.0592 0.4653 0.3677; neighbours 1 P at 1.50 Å, 1 Ni at 1.87 Å
O ×8 at 0.5512 0.3001 0.1180; neighbours 1 P at 1.52 Å, 1 Ni at 1.84 Å
O ×8 at 0.8733 0.3534 0.8681; neighbours 1 P at 1.51 Å, 1 Ni at 1.85 Å
O ×8 at 0.8145 0.6315 0.9602; neighbours 2 P at 1.56–1.60 Å
O ×8 at 0.2482 0.8792 0.4054; neighbours 2 P at 1.56–1.62 Å
O ×8 at 0.3757 0.4069 0.6457; neighbours 1 P at 1.45 Å
Volume 211.9 Å³ per formula unit, formation energy -1.980 eV/atom

* * *

# Crystal structures (±0.03 eV per atom)

AgNbO3
Space group P1 (No. 1), 5 atoms in the conventional cell
Cell: a = 3.055 Å, b = 3.920 Å, c = 5.582 Å, α = 82.77 °, β = 89.45 °, γ = 89.97 °
Nb ×1 at 0.9998 0.4681 0.5003; neighbours 6 O at 1.81–2.11 Å
Ag ×1 at 0.4999 0.0063 0.0007; neighbours 4 O at 2.17–2.75 Å
O ×1 at 0.0002 0.0064 0.4981; neighbours 2 Nb at 1.81–2.11 Å
O ×1 at 0.5042 0.5529 0.2662; neighbours 2 Nb at 2.01 Å, 2 Ag at 2.17–2.75 Å
O ×1 at 0.4959 0.4664 0.7347; neighbours 2 Nb at 2.01 Å, 2 Ag at 2.19–2.73 Å
Volume 66.3 Å³ per formula unit, formation energy −10.05 eV per formula unit

---

AgNb3O8
Space group Ibam (No. 72), 48 atoms in the conventional cell
Cell: a = 7.339 Å, b = 10.399 Å, c = 6.944 Å
Nb ×8 at 0.7466 0.2687 0.5000; neighbours 7 O at 1.84–2.31 Å
Nb ×4 at 0.0000 0.5000 0.2500; neighbours 8 O at 2.06–2.08 Å
Ag ×4 at 0.0000 0.0000 0.7500; neighbours 8 O at 2.49–2.72 Å
O ×16 at 0.1923 0.6430 0.7981; neighbours 3 Nb at 1.96–2.31 Å, 1 Ag at 2.72 Å
O ×8 at 0.9894 0.1710 0.0000; neighbours 2 Nb at 1.84–2.19 Å, 2 Ag at 2.49 Å
O ×8 at 0.1126 0.4292 0.0000; neighbours 3 Nb at 1.96–2.06 Å
Volume 132.5 Å³ per formula unit, formation energy −30.28 eV per formula unit

---

AgNbO3
Space group Pm (No. 6), 5 atoms in the conventional cell
Cell: a = 3.919 Å, b = 3.055 Å, c = 5.582 Å, β = 97.22 °
Nb ×1 at 0.4680 0.0000 0.4997; neighbours 6 O at 1.81–2.11 Å
Ag ×1 at 0.0067 0.5000 0.9990; neighbours 4 O at 2.17–2.75 Å
O ×1 at 0.0063 0.0000 0.5020; neighbours 2 Nb at 1.81–2.11 Å
O ×1 at 0.4663 0.5000 0.2654; neighbours 2 Nb at 2.01 Å, 2 Ag at 2.19–2.74 Å
O ×1 at 0.5528 0.5000 0.7339; neighbours 2 Nb at 2.01 Å, 2 Ag at 2.17–2.75 Å
Volume 66.3 Å³ per formula unit, formation energy −10.05 eV per formula unit

* * *

# X2AgNbS4 (Fddd), X = K, Rb and Cs

compound   a (Å)  b (Å)   c (Å)   X–S distance (Å)  formation energy from the elements (eV per formula unit)
K2AgNbS4   5.881  13.041  22.330  3.30              -8.86
Rb2AgNbS4  5.895  13.404  23.174  3.40              -9.08
Cs2AgNbS4  5.914  13.946  24.223  3.50              -9.47